Relaxed crystal structure (computed, machine-learned potential, ±0.03 eV/atom)

Mg6CoTiO8
Space group P4/mmm (No. 123), 16 atoms in the conventional cell
Cell: a = 4.227 Å, c = 8.450 Å
Mg ×1 at 0.5000 0.5000 0.0000; neighbours 6 O at 2.11 Å
Mg ×1 at 0.5000 0.5000 0.5000; neighbours 6 O at 2.10 Å
Mg ×4 at 0.0000 0.5000 0.2382; neighbours 6 O at 2.01–2.21 Å
Ti ×1 at 0.0000 0.0000 0.5000; neighbours 6 O at 1.96–2.11 Å
Co ×1 at 0.0000 0.0000 0.0000; neighbours 6 O at 2.11–2.26 Å
O ×2 at 0.0000 0.0000 0.2679; neighbours 1 Ti at 1.96 Å, 4 Mg at 2.13 Å, 1 Co at 2.26 Å
O ×2 at 0.5000 0.5000 0.2512; neighbours 6 Mg at 2.10–2.12 Å
O ×2 at 0.0000 0.5000 0.0000; neighbours 4 Mg at 2.01–2.11 Å, 2 Co at 2.11 Å
O ×2 at 0.0000 0.5000 0.5000; neighbours 4 Mg at 2.11–2.21 Å, 2 Ti at 2.11 Å
Volume 151.0 Å³ per formula unit, formation energy -2.775 eV/atom
Same arrangement of atoms: Mg6CrVO8, SrMg6MnO8, Mg6ZnVO8, Mg6CdHfO8


Relaxed crystal structures

MgCo2Ti2O6
Space group R-3 (No. 148), 33 atoms in the conventional cell
Cell: a = 5.136 Å, c = 14.573 Å
Mg ×3 at 0.3333 0.6667 0.1667; neighbours 6 O at 2.03 Å
Ti ×6 at 0.0000 0.0000 0.1524; neighbours 6 O at 1.95–2.12 Å, 1 Co at 2.48 Å
Co ×6 at 0.0000 0.0000 0.3227; neighbours 6 O at 2.06–2.28 Å, 1 Ti at 2.48 Å
O ×18 at 0.6624 0.6583 0.0924; neighbours 2 Ti at 1.95–2.12 Å, 1 Mg at 2.03 Å, 2 Co at 2.06–2.28 Å
Volume 111.0 Å³ per formula unit, formation energy -2.356 eV/atom

---

MgCo2TiO6
Space group Cm (No. 8), 20 atoms in the conventional cell
Cell: a = 10.853 Å, b = 2.882 Å, c = 6.613 Å, β = 106.77 °
Mg ×2 at 0.4901 0.0000 0.4787; neighbours 6 O at 2.03–2.14 Å
Ti ×2 at 0.3105 0.0000 0.6956; neighbours 6 O at 1.84–2.13 Å, 2 Ti at 2.88 Å
Co ×2 at 0.0013 0.0000 0.9912; neighbours 6 O at 1.87–2.02 Å
Co ×2 at 0.1738 0.5000 0.3050; neighbours 6 O at 1.85–2.04 Å
O ×2 at 0.4993 0.0000 0.7963; neighbours 2 Co at 1.93 Å, 1 Ti at 1.96 Å, 1 Mg at 2.07 Å
O ×2 at 0.3512 0.5000 0.4875; neighbours 1 Co at 1.96 Å, 2 Mg at 2.10 Å, 2 Ti at 2.13 Å
O ×2 at 0.1781 0.0000 0.1263; neighbours 3 Co at 1.87 Å
O ×2 at 0.3083 0.5000 0.8677; neighbours 2 Ti at 1.84 Å, 1 Co at 2.02 Å
O ×2 at 0.1396 0.0000 0.4996; neighbours 1 Ti at 1.93 Å, 2 Co at 2.04 Å, 2 Mg at 2.14 Å
O ×2 at 0.4978 0.0000 0.1760; neighbours 3 Co at 1.85–1.90 Å, 1 Mg at 2.03 Å
Volume 99.0 Å³ per formula unit, formation energy -2.132 eV/atom

---

MgCo2Ti2O6
Space group R-3 (No. 148), 33 atoms in the conventional cell
Cell: a = 5.146 Å, c = 14.452 Å
Mg ×3 at 0.6667 0.3333 0.3333; neighbours 6 O at 2.03 Å
Ti ×6 at 0.6667 0.3333 0.1478; neighbours 6 O at 1.91–2.14 Å, 1 Co at 2.45 Å
Co ×6 at 0.3333 0.6667 0.3118; neighbours 6 O at 2.09–2.31 Å, 1 Ti at 2.45 Å
O ×18 at 0.3462 0.0363 0.2466; neighbours 2 Ti at 1.91–2.14 Å, 1 Mg at 2.03 Å, 2 Co at 2.09–2.31 Å
Volume 110.5 Å³ per formula unit, formation energy -2.379 eV/atom

---

MgCo2TiO6
Space group P1 (No. 1), 10 atoms in the conventional cell
Cell: a = 2.938 Å, b = 5.841 Å, c = 6.371 Å, α = 100.46 °, β = 103.32 °, γ = 90.01 °
Mg ×1 at 0.3195 0.1657 0.6672; neighbours 6 O at 1.99–2.15 Å
Ti ×1 at 0.3786 0.6647 0.6638; neighbours 6 O at 1.88–2.13 Å
Co ×1 at 0.0199 0.9605 0.0578; neighbours 6 O at 1.86–2.34 Å
Co ×1 at 0.6287 0.3629 0.2744; neighbours 6 O at 1.83–2.37 Å
O ×1 at 0.4780 0.7463 0.9813; neighbours 2 Co at 1.92–1.94 Å, 1 Ti at 1.94 Å
O ×1 at 0.8260 0.4308 0.6635; neighbours 2 Ti at 1.90–2.12 Å, 2 Mg at 2.12–2.15 Å, 1 Co at 2.37 Å
O ×1 at 0.1632 0.1366 0.3416; neighbours 3 Co at 1.86–2.07 Å, 1 Mg at 1.99 Å
O ×1 at 0.8313 0.9015 0.6744; neighbours 2 Ti at 1.90–2.13 Å, 2 Mg at 2.12–2.15 Å, 1 Co at 2.34 Å
O ×1 at 0.1662 0.5867 0.3569; neighbours 1 Ti at 1.88 Å, 2 Co at 1.96–1.98 Å
O ×1 at 0.4897 0.1973 0.9937; neighbours 3 Co at 1.83–2.11 Å, 1 Mg at 2.00 Å
Volume 104.5 Å³ per formula unit, formation energy -2.008 eV/atom

---

MgCo2TiO6
Space group Cm (No. 8), 20 atoms in the conventional cell
Cell: a = 12.395 Å, b = 2.876 Å, c = 5.610 Å, β = 103.32 °
Mg ×2 at 0.3257 0.0000 0.1579; neighbours 6 O at 2.02–2.11 Å
Ti ×2 at 0.1439 0.5000 0.3703; neighbours 6 O at 1.86–2.12 Å, 2 Ti at 2.88 Å
Co ×2 at 0.0026 0.0000 0.9787; neighbours 6 O at 1.89–1.96 Å
Co ×2 at 0.3355 0.0000 0.6632; neighbours 6 O at 1.87–1.96 Å
O ×2 at 0.4942 0.0000 0.2123; neighbours 1 Ti at 1.86 Å, 2 Co at 1.96 Å, 1 Mg at 2.04 Å
O ×2 at 0.1728 0.0000 0.5924; neighbours 2 Ti at 1.88 Å, 1 Co at 1.96 Å
O ×2 at 0.3459 0.5000 0.8967; neighbours 3 Co at 1.89–1.93 Å, 2 Mg at 2.11 Å
O ×2 at 0.1601 0.0000 0.1286; neighbours 1 Co at 1.94 Å, 2 Ti at 2.02 Å, 1 Mg at 2.02 Å
O ×2 at 0.3188 0.5000 0.4242; neighbours 2 Co at 1.94 Å, 2 Mg at 2.09 Å, 1 Ti at 2.12 Å
O ×2 at 0.4903 0.0000 0.7559; neighbours 3 Co at 1.87–1.89 Å
Volume 97.3 Å³ per formula unit, formation energy -2.162 eV/atom

---

MgCo2V2O8
Space group Amm2 (No. 38), 26 atoms in the conventional cell
Cell: a = 6.294 Å, b = 5.600 Å, c = 8.625 Å
Mg ×2 at 0.0000 0.5000 0.1477; neighbours 4 O at 1.93–2.06 Å
V ×2 at 0.5000 0.5000 0.1321; neighbours 4 O at 1.72 Å
V ×2 at 0.0000 0.5000 0.8342; neighbours 4 O at 1.65–1.80 Å
Co ×4 at 0.7439 0.5000 0.4873; neighbours 6 O at 2.03–2.16 Å
O ×4 at 0.7250 0.5000 0.2468; neighbours 1 V at 1.73 Å, 1 Mg at 1.93 Å, 1 Co at 2.08 Å
O ×4 at 0.5000 0.2507 0.0163; neighbours 1 V at 1.72 Å, 2 Co at 2.10 Å
O ×4 at 0.0000 0.2543 0.9692; neighbours 1 V at 1.80 Å, 1 Mg at 2.06 Å, 2 Co at 2.16 Å
O ×4 at 0.7897 0.5000 0.7202; neighbours 1 V at 1.65 Å, 1 Co at 2.03 Å
Volume 152.0 Å³ per formula unit, formation energy -2.133 eV/atom

---

MgCoV3O8
Space group P1 (No. 1), 13 atoms in the conventional cell
Cell: a = 5.238 Å, b = 5.569 Å, c = 6.576 Å, α = 93.76 °, β = 90.26 °, γ = 90.27 °
Mg ×1 at 0.4965 0.4272 0.1338; neighbours 4 O at 1.96–1.99 Å
V ×1 at 0.0009 0.0921 0.1206; neighbours 4 O at 1.65–1.79 Å
V ×1 at 0.4971 0.4055 0.6402; neighbours 4 O at 1.69–1.89 Å
V ×1 at 0.0030 0.6010 0.4043; neighbours 4 O at 1.78–1.96 Å
Co ×1 at 0.4954 0.9124 0.8528; neighbours 4 O at 1.91–1.98 Å
O ×1 at 0.3285 0.1102 0.0757; neighbours 1 V at 1.75 Å, 1 Mg at 1.98 Å, 1 Co at 1.98 Å
O ×1 at 0.4497 0.1052 0.6255; neighbours 1 V at 1.69 Å, 1 Co at 1.91 Å
O ×1 at 0.8672 0.3822 0.1831; neighbours 2 V at 1.79–1.96 Å, 1 Mg at 1.99 Å
O ×1 at 0.8282 0.4916 0.6116; neighbours 2 V at 1.78–1.81 Å
O ×1 at 0.3508 0.5223 0.4021; neighbours 2 V at 1.88–1.89 Å, 1 Mg at 1.97 Å
O ×1 at 0.4255 0.5768 0.8782; neighbours 1 V at 1.82 Å, 1 Co at 1.92 Å, 1 Mg at 1.96 Å
O ×1 at 0.9389 0.9052 0.3111; neighbours 2 V at 1.71–1.87 Å
O ×1 at 0.8563 0.9802 0.9109; neighbours 1 V at 1.65 Å, 1 Co at 1.96 Å
Volume 191.4 Å³ per formula unit, formation energy -2.206 eV/atom

---

Mg2CoV2O8
Space group Cmce (No. 64), 52 atoms in the conventional cell
Cell: a = 6.023 Å, b = 11.407 Å, c = 8.275 Å
Mg ×8 at 0.7500 0.3658 0.2500; neighbours 6 O at 2.02–2.12 Å
V ×8 at 0.0000 0.1214 0.1204; neighbours 4 O at 1.70–1.80 Å
Co ×4 at 0.0000 0.5000 0.0000; neighbours 6 O at 2.03–2.12 Å
O ×16 at 0.7292 0.3819 0.9986; neighbours 1 V at 1.70 Å, 1 Mg at 2.09 Å, 1 Co at 2.12 Å
O ×8 at 0.0000 0.2492 0.2282; neighbours 1 V at 1.71 Å, 2 Mg at 2.02 Å
O ×8 at 0.0000 0.4971 0.2459; neighbours 1 V at 1.80 Å, 1 Co at 2.03 Å, 2 Mg at 2.12 Å
Volume 142.1 Å³ per formula unit, formation energy -2.506 eV/atom